# Relaxed crystal structures (computed, ±0.03 eV/atom)

### Na2PbO3
Space group C2/c (No. 15), 48 atoms in the conventional cell
Cell: a = 5.689 Å, b = 9.861 Å, c = 11.112 Å, β = 99.94 °
Na ×8 at 0.2385 0.4207 0.4998; neighbours 6 O at 2.36–2.53 Å
Na ×4 at 0.5000 0.0846 0.2500; neighbours 6 O at 2.39 Å
Na ×4 at 0.2500 0.2500 0.0000; neighbours 6 O at 2.32–2.50 Å
Pb ×4 at 0.0000 0.2507 0.2500; neighbours 6 O at 2.18 Å
Pb ×4 at 0.5000 0.4180 0.2500; neighbours 6 O at 2.18 Å
O ×8 at 0.3992 0.4159 0.8605; neighbours 2 Pb at 2.18 Å, 4 Na at 2.36–2.51 Å
O ×8 at 0.1424 0.4037 0.1385; neighbours 2 Pb at 2.19 Å, 4 Na at 2.32–2.44 Å
O ×8 at 0.3558 0.2658 0.3600; neighbours 2 Pb at 2.18 Å, 4 Na at 2.36–2.53 Å
Volume 76.7 Å³ per formula unit, formation energy -1.521 eV/atom

### Na6PbO4
Space group Cm (No. 8), 88 atoms in the conventional cell
Cell: a = 10.979 Å, b = 15.697 Å, c = 9.296 Å, β = 124.32 °
Na ×4 at 0.5075 0.7681 0.2735; neighbours 4 O at 2.25–2.32 Å
Na ×4 at 0.5938 0.8697 0.9981; neighbours 4 O at 2.25–2.33 Å
Na ×4 at 0.2234 0.7767 0.2140; neighbours 4 O at 2.34–2.51 Å
Na ×4 at 0.8622 0.1378 0.4537; neighbours 4 O at 2.26–2.40 Å
Na ×4 at 0.3375 0.8868 0.0016; neighbours 4 O at 2.37–2.52 Å
Na ×4 at 0.0996 0.9007 0.4234; neighbours 5 O at 2.25–2.78 Å
Na ×4 at 0.5010 0.2744 0.7768; neighbours 4 O at 2.37–2.52 Å
Na ×4 at 0.3987 0.1378 0.5343; neighbours 4 O at 2.25–2.32 Å
Na ×4 at 0.2298 0.7702 0.7223; neighbours 4 O at 2.27–2.41 Å
Na ×2 at 0.2756 0.0000 0.7292; neighbours 4 O at 2.26–2.40 Å
Na ×2 at 0.5402 0.0000 0.2626; neighbours 4 O at 2.27–2.41 Å
Na ×2 at 0.8025 0.0000 0.2250; neighbours 5 O at 2.26–2.79 Å
Na ×4 at 0.6610 0.8877 0.5502; neighbours 4 O at 2.37–2.52 Å
Na ×2 at 0.5535 0.0000 0.7674; neighbours 4 O at 2.33–2.50 Å
Pb ×4 at 0.8767 0.8768 0.9955; neighbours 4 O at 2.20–2.56 Å
Pb ×2 at 0.2461 0.0000 0.2421; neighbours 4 O at 2.20–2.54 Å
Pb ×2 at 0.9999 0.0000 0.7494; neighbours 3 O at 2.24 Å
O ×4 at 0.6293 0.8525 0.7757; neighbours 6 Na at 2.25–2.45 Å, 1 Pb at 2.33 Å
O ×2 at 0.4962 0.0000 0.9928; neighbours 8 Na at 2.27–2.79 Å
O ×4 at 0.4061 0.1119 0.2933; neighbours 6 Na at 2.25–2.45 Å, 1 Pb at 2.34 Å
O ×4 at 0.4643 0.2411 0.9989; neighbours 6 Na at 2.25–2.45 Å, 1 Pb at 2.33 Å
O ×2 at 0.3147 0.0000 0.5153; neighbours 1 Pb at 2.20 Å, 6 Na at 2.26–2.54 Å
O ×4 at 0.8430 0.8432 0.2009; neighbours 1 Pb at 2.20 Å, 6 Na at 2.26–2.54 Å
O ×4 at 0.7517 0.2482 0.4965; neighbours 8 Na at 2.27–2.78 Å
O ×4 at 0.6068 0.3929 0.7000; neighbours 1 Pb at 2.24 Å, 6 Na at 2.29–2.53 Å
O ×2 at 0.7860 0.0000 0.4862; neighbours 1 Pb at 2.24 Å, 6 Na at 2.30–2.53 Å
O ×2 at 0.0016 0.0000 0.2122; neighbours 3 Na at 2.25 Å, 3 Pb at 2.54–2.56 Å
Volume 165.4 Å³ per formula unit, formation energy -1.394 eV/atom

### NaPbO3
Space group Pm (No. 6), 5 atoms in the conventional cell
Cell: a = 3.993 Å, b = 4.115 Å, c = 4.513 Å, β = 103.17 °
Na ×1 at 0.1377 0.0000 0.9030; neighbours 6 O at 2.33–2.54 Å
Pb ×1 at 0.4731 0.5000 0.4873; neighbours 6 O at 2.10–2.32 Å
O ×1 at 0.0088 0.5000 0.6613; neighbours 2 Pb at 2.10–2.17 Å, 2 Na at 2.33 Å
O ×1 at 0.3630 0.0000 0.4403; neighbours 2 Pb at 2.10 Å, 2 Na at 2.39–2.45 Å
O ×1 at 0.5174 0.5000 0.0080; neighbours 2 Pb at 2.21–2.32 Å, 2 Na at 2.54 Å
Volume 72.2 Å³ per formula unit, formation energy -0.776 eV/atom

### Rb3NaPbO4
Space group P2_1/c (No. 14), 36 atoms in the conventional cell
Cell: a = 10.902 Å, b = 6.595 Å, c = 11.050 Å, β = 111.81 °
Rb ×4 at 0.6832 0.6200 0.6076; neighbours 6 O at 2.72–3.61 Å
Rb ×4 at 0.9695 0.3203 0.8308; neighbours 7 O at 2.86–3.43 Å
Rb ×4 at 0.4599 0.6133 0.8147; neighbours 5 O at 2.84–3.23 Å
Na ×4 at 0.8745 0.6200 0.3906; neighbours 4 O at 2.25–2.34 Å
Pb ×4 at 0.2413 0.6453 0.9899; neighbours 4 O at 2.06 Å
O ×4 at 0.5700 0.2630 0.4433; neighbours 1 Pb at 2.06 Å, 5 Rb at 2.72–2.98 Å
O ×4 at 0.8955 0.1219 0.0485; neighbours 1 Pb at 2.07 Å, 2 Na at 2.31–2.34 Å, 4 Rb at 2.94–3.31 Å
O ×4 at 0.7936 0.0080 0.6878; neighbours 1 Pb at 2.07 Å, 1 Na at 2.25 Å, 4 Rb at 2.83–2.94 Å
O ×4 at 0.7735 0.5733 0.8825; neighbours 1 Pb at 2.06 Å, 1 Na at 2.29 Å, 5 Rb at 2.84–3.61 Å
Volume 184.4 Å³ per formula unit, formation energy -1.446 eV/atom

### NaPdO3
Space group R3m (No. 160), 15 atoms in the conventional cell
Cell: a = 5.465 Å, c = 6.859 Å
Na ×3 at 0.3333 0.6667 0.6372; neighbours 9 O at 2.41–2.76 Å
Pd ×3 at 0.3333 0.6667 0.1379; neighbours 6 O at 1.91–2.05 Å
O ×9 at 0.1832 0.3663 0.3533; neighbours 2 Pd at 1.91–2.05 Å, 3 Na at 2.41–2.76 Å
Volume 59.1 Å³ per formula unit, formation energy -0.409 eV/atom

### NaPdO2
Space group C2/m (No. 12), 8 atoms in the conventional cell
Cell: a = 5.674 Å, b = 3.028 Å, c = 5.631 Å, β = 111.98 °
Na ×2 at 0.0000 0.5000 0.0000; neighbours 6 O at 2.35–2.39 Å
Pd ×2 at 0.0000 0.0000 0.5000; neighbours 6 O at 2.04–2.32 Å
O ×4 at 0.7200 0.0000 0.7124; neighbours 3 Pd at 2.04–2.32 Å, 3 Na at 2.35–2.39 Å
Volume 44.9 Å³ per formula unit, formation energy -0.970 eV/atom